## Mixtures of solids and their lowest-energy products at 0 K (calculated, machine-learned potential)

Tb2O3 + Mo: no products of lower energy found
EuF3 + CaF2: no products of lower energy found
Pr2Te3 + SrTe: no products of lower energy found


2 AgCl + Ba -> 2 Ag + BaCl2   -6.32 ± 0.1 eV
TiCl4 + LuCl3: no products of lower energy found